## Lowest-energy products of mixtures of solids, 0 K (calculated)

NiSe + MgSe: no products of lower energy found
CuSe + Mg ⟶ Cu + MgSe   -60 ± 3 kcal/mol
2 PtTe2 + 3 Mo ⟶ MoPt2 + 2 MoTe2   -19 ± 8 kcal/mol
K2Se + Os: no products of lower energy found
BeCl2 + PbCl2: no products of lower energy found
PtS + IrS2: no products of lower energy found

## Crystal structures (±0.03 eV/atom)

Tl2SeO4
Space group C2 (No. 5), 28 atoms in the conventional cell
Cell: a = 10.229 Å, b = 6.321 Å, c = 7.909 Å, β = 90.78 °
Tl ×4 at 0.3310 0.0106 0.6893; neighbours 4 O at 2.56–2.89 Å
Tl ×2 at 0.5000 0.5285 0.5000; neighbours 6 O at 2.72–2.87 Å
Tl ×2 at 0.5000 0.4650 0.0000; neighbours 6 O at 2.72–3.07 Å
Se ×4 at 0.3409 0.9977 0.2009; neighbours 4 O at 1.63–1.65 Å
O ×4 at 0.4165 0.1850 0.3103; neighbours 1 Se at 1.65 Å, 2 Tl at 2.77–2.81 Å
O ×4 at 0.1995 0.9421 0.2877; neighbours 1 Se at 1.65 Å, 3 Tl at 2.72–3.04 Å
O ×4 at 0.3164 0.0815 0.0076; neighbours 1 Se at 1.63 Å, 2 Tl at 2.56–3.07 Å
O ×4 at 0.4344 0.7864 0.2118; neighbours 1 Se at 1.64 Å, 3 Tl at 2.72–2.89 Å
Volume 127.8 Å³ per formula unit, formation energy -0.916 eV/atom

TlVSeO5
Space group Pna2_1 (No. 33), 32 atoms in the conventional cell
Cell: a = 7.117 Å, b = 8.556 Å, c = 7.932 Å
Tl ×4 at 0.4713 0.3845 0.8122; neighbours 7 O at 2.74–3.05 Å
V ×4 at 0.2853 0.7624 0.7072; neighbours 6 O at 1.63–2.19 Å
Se ×4 at 0.4524 0.9818 0.9986; neighbours 3 O at 1.68–1.73 Å
O ×4 at 0.3902 0.8729 0.4769; neighbours 1 Se at 1.68 Å, 1 V at 2.19 Å, 2 Tl at 2.74–2.89 Å
O ×4 at 0.2501 0.5787 0.5580; neighbours 1 Se at 1.73 Å, 1 V at 1.98 Å, 2 Tl at 2.80–3.05 Å
O ×4 at 0.3938 0.9585 0.7900; neighbours 1 Se at 1.72 Å, 1 V at 1.96 Å
O ×4 at 0.0661 0.8251 0.6738; neighbours 2 V at 1.67–2.15 Å, 2 Tl at 2.80–2.92 Å
O ×4 at 0.2779 0.6793 0.8919; neighbours 1 V at 1.63 Å, 1 Tl at 2.94 Å
Volume 120.8 Å³ per formula unit, formation energy -1.576 eV/atom

Tm2Se3O20
Space group C2/c (No. 15), 100 atoms in the conventional cell
Cell: a = 10.515 Å, b = 6.614 Å, c = 20.837 Å, β = 91.69 °
Tm ×8 at 0.5756 0.7458 0.3902; neighbours 8 O at 2.21–2.91 Å
Se ×8 at 0.0758 0.7530 0.0704; neighbours 4 O at 1.63 Å
Se ×4 at 0.5000 0.7355 0.2500; neighbours 4 O at 1.64 Å
O ×8 at 0.8447 0.6928 0.2126; neighbours 1 O at 1.21 Å
O ×8 at 0.7959 0.5548 0.1832; neighbours 1 O at 1.21 Å, 1 Tm at 2.91 Å
O ×8 at 0.9894 0.5495 0.0743; neighbours 1 Se at 1.63 Å, 1 Tm at 2.25 Å
O ×8 at 0.0953 0.8110 0.9955; neighbours 1 Se at 1.63 Å, 1 Tm at 2.23 Å
O ×8 at 0.8883 0.1096 0.2109; neighbours 1 Se at 1.64 Å, 1 Tm at 2.33 Å
O ×8 at 0.2149 0.7220 0.1053; neighbours 1 Se at 1.63 Å, 1 Tm at 2.21 Å
O ×8 at 0.9952 0.9360 0.3929; neighbours 1 Se at 1.63 Å, 1 Tm at 2.22 Å
O ×8 at 0.6703 0.7133 0.0564; neighbours 1 O at 1.21 Å, 1 Tm at 2.85 Å
O ×8 at 0.7392 0.3203 0.4318; neighbours 1 O at 1.21 Å
O ×8 at 0.4430 0.8684 0.3097; neighbours 1 Se at 1.65 Å, 1 Tm at 2.30 Å
Volume 362.1 Å³ per formula unit, formation energy -1.184 eV/atom

## SeO2 polymorphs (±0.5 kcal/mol)

A) Pmc2_1, 41.8 Å³ per formula unit, relative energy 0.5 kcal/mol; a = 5.051 Å, b = 4.464 Å, c = 7.409 Å
   Se: 3 O at 1.62–1.79 Å
   O: 1 to 2 Se at 1.62–1.79 Å

B) Pmc2_1, 41.6 Å³ per formula unit, relative energy 0.6 kcal/mol; a = 5.052 Å, b = 4.478 Å, c = 14.710 Å
   Se: 3 O at 1.62–1.80 Å
   O: 1 to 2 Se at 1.62–1.80 Å

C) P4_2/mbc, 43.3 Å³ per formula unit, relative energy 0.0 kcal/mol; a = 8.289 Å, c = 5.040 Å
   Se: 3 O at 1.62–1.79 Å
   O: 1 to 2 Se at 1.62–1.79 Å

## A2SeO2 (I4/mmm), A = Ce, Eu, Tb, Dy and Tm (±0.7 kcal/mol per atom)

compound,a (Å),c (Å),volume per formula unit (Å³),energy of formation (kcal/mol)
Ce2SeO2,3.946,12.463,97.0,-391
Eu2SeO2,3.847,12.167,90.1,-345
Tb2SeO2,3.810,11.986,87.0,-390
Dy2SeO2,3.796,11.926,85.9,-390
Tm2SeO2,3.755,11.797,83.2,-389